Crystal structure (computed, from a machine-learned potential, ±3 kJ/mol per atom)

### CaNiF5
Space group P2_1/c (No. 14), 28 atoms in the conventional cell
Cell: a = 5.279 Å, b = 9.770 Å, c = 7.679 Å, β = 111.08 °
Ca ×4 at 0.4679 0.0215 0.2432; neighbours 7 F at 2.21–2.40 Å
Ni ×4 at 0.8748 0.7536 0.0961; neighbours 6 F at 1.77–1.99 Å
F ×4 at 0.5925 0.8739 0.0516; neighbours 1 Ni at 1.83 Å, 2 Ca at 2.32–2.40 Å
F ×4 at 0.6375 0.6137 0.0047; neighbours 1 Ni at 1.82 Å, 2 Ca at 2.30–2.38 Å
F ×4 at 0.9008 0.3923 0.3110; neighbours 1 Ni at 1.77 Å, 1 Ca at 2.23 Å
F ×4 at 0.8479 0.1402 0.3658; neighbours 1 Ni at 1.77 Å, 1 Ca at 2.21 Å
F ×4 at 0.8425 0.7006 0.3375; neighbours 2 Ni at 1.98 Å, 1 Ca at 2.32 Å
Volume 92.4 Å³ per formula unit, formation energy -1917 kJ/mol

Crystal structure (±0.03 eV per atom)

CaNiF5
Space group C2/c (No. 15), 28 atoms in the conventional cell
Cell: a = 8.834 Å, b = 6.189 Å, c = 7.676 Å, β = 115.85 °
Ca ×4 at 0.5000 0.0491 0.2500; neighbours 7 F at 2.21–2.39 Å
Ni ×4 at 0.5000 0.5000 0.0000; neighbours 6 F at 1.77–1.98 Å
F ×4 at 0.0000 0.0760 0.7500; neighbours 2 Ni at 1.98 Å, 1 Ca at 2.32 Å
F ×8 at 0.7227 0.4842 0.6141; neighbours 1 Ni at 1.77 Å, 1 Ca at 2.21 Å
F ×8 at 0.5102 0.2082 0.9716; neighbours 1 Ni at 1.83 Å, 2 Ca at 2.30–2.39 Å
Volume 94.4 Å³ per formula unit, formation energy -19.88 eV per formula unit